## Crystal structures (calculated, ±0.07 eV per atom)

U2Co3Si
Space group P6_3/mmc (No. 194), 12 atoms in the conventional cell
Cell: a = 5.134 Å, c = 7.537 Å
U ×4 at 0.3333 0.6667 0.4297; neighbours 11 U at 2.71–4.83 Å, 9 Co at 2.83–2.90 Å, 3 Si at 3.01 Å
Co ×6 at 0.8328 0.1672 0.2500; neighbours 2 Si at 2.40 Å, 4 Co at 2.56–2.57 Å, 6 U at 2.83–2.90 Å
Si ×2 at 0.0000 0.0000 0.5000; neighbours 6 Co at 2.40 Å, 6 U at 3.01 Å
Volume 86.0 Å³ per formula unit, formation energy -3.03 eV per formula unit
Same arrangement of atoms: U2Co3Al

---

Bi2TiO4F2
Space group Fmm2 (No. 42), 36 atoms in the conventional cell
Cell: a = 5.432 Å, b = 15.093 Å, c = 5.453 Å
Ti ×4 at 0.5000 0.5000 0.0243; neighbours 4 O at 1.79–2.07 Å, 2 F at 1.95 Å
Bi ×8 at 0.5000 0.6672 0.5152; neighbours 4 O at 2.25–2.34 Å, 3 F at 2.64–2.78 Å
O ×8 at 0.2500 0.7500 0.7516; neighbours 4 Bi at 2.25–2.34 Å
O ×8 at 0.7486 0.5000 0.7355; neighbours 2 Ti at 1.79–2.07 Å
F ×8 at 0.5000 0.8712 0.4871; neighbours 1 Ti at 1.95 Å, 3 Bi at 2.64–2.78 Å
Volume 111.8 Å³ per formula unit, formation energy -20.07 eV per formula unit

---

Nb24Ge7Te48
Space group Cm (No. 8), 158 atoms in the conventional cell
Cell: a = 12.858 Å, b = 27.698 Å, c = 13.171 Å, β = 118.95 °
Nb ×4 at 0.2641 0.2500 0.8145; neighbours 6 Te at 2.81–2.94 Å, 2 Ge at 2.81–2.84 Å, 3 Nb at 2.93–3.54 Å
Nb ×4 at 0.9571 0.2499 0.4680; neighbours 1 Ge at 2.73 Å, 6 Te at 2.74–2.96 Å, 4 Nb at 2.92–3.72 Å
Nb ×4 at 0.9499 0.2500 0.6864; neighbours 6 Te at 2.81–2.94 Å, 2 Ge at 2.82–2.85 Å, 3 Nb at 2.92–3.54 Å
Nb ×2 at 0.9414 0.0000 0.8262; neighbours 6 Te at 2.79–2.82 Å, 5 Nb at 3.40–3.81 Å
Nb ×4 at 0.4888 0.2501 0.0328; neighbours 1 Ge at 2.73 Å, 6 Te at 2.74–2.95 Å, 4 Nb at 2.93–3.70 Å
Nb ×4 at 0.6274 0.2501 0.3341; neighbours 6 Te at 2.79–2.87 Å, 1 Ge at 2.85 Å, 5 Nb at 3.41–3.76 Å
Nb ×2 at 0.6255 0.0000 0.6677; neighbours 6 Te at 2.79–2.87 Å, 1 Ge at 2.86 Å, 5 Nb at 3.40–3.76 Å
Nb ×2 at 0.7599 0.0000 0.9650; neighbours 1 Ge at 2.73 Å, 6 Te at 2.73–2.97 Å, 4 Nb at 2.90–3.59 Å
Nb ×4 at 0.2938 0.2501 0.1668; neighbours 6 Te at 2.79–2.87 Å, 1 Ge at 2.85 Å, 5 Nb at 3.43–3.76 Å
Nb ×2 at 0.3086 0.0000 0.3135; neighbours 1 Ge at 2.74 Å, 6 Te at 2.75–2.93 Å, 3 Nb at 2.96–3.72 Å
Nb ×2 at 0.4566 0.0000 0.8343; neighbours 6 Te at 2.80–2.87 Å, 1 Ge at 2.85 Å, 5 Nb at 3.42–3.78 Å
Nb ×2 at 0.2922 0.0000 0.5303; neighbours 1 Ge at 2.72 Å, 6 Te at 2.75–2.95 Å, 4 Nb at 2.96–3.76 Å
Nb ×2 at 0.9790 0.0000 0.1841; neighbours 6 Te at 2.78–2.86 Å, 1 Ge at 2.84 Å, 3 Nb at 2.90–3.72 Å
Nb ×2 at 0.1209 0.0000 0.6662; neighbours 6 Te at 2.79–2.86 Å, 1 Ge at 2.86 Å, 5 Nb at 3.44–3.81 Å
Nb ×2 at 0.2673 0.0000 0.9740; neighbours 6 Te at 2.76–2.86 Å, 4 Nb at 2.86–3.69 Å
Nb ×2 at 0.8011 0.0000 0.3129; neighbours 2 Ge at 2.81–2.84 Å, 6 Te at 2.81–2.95 Å, 3 Nb at 2.93–3.54 Å
Nb ×2 at 0.7925 0.0000 0.5314; neighbours 1 Ge at 2.71 Å, 6 Te at 2.76–2.96 Å, 4 Nb at 2.93–3.71 Å
Nb ×2 at 0.4879 0.0000 0.1866; neighbours 2 Ge at 2.81–2.83 Å, 6 Te at 2.82–2.94 Å, 3 Nb at 2.86–3.54 Å
Ge ×4 at 0.1246 0.2500 0.9255; neighbours 4 Nb at 2.73–2.85 Å, 4 Te at 2.76–2.82 Å
Ge ×4 at 0.6996 0.2503 0.5756; neighbours 4 Nb at 2.73–2.85 Å, 4 Te at 2.75–2.81 Å
Ge ×2 at 0.5520 0.0000 0.4248; neighbours 4 Nb at 2.71–2.86 Å, 4 Te at 2.77–2.81 Å
Ge ×2 at 0.0506 0.0000 0.4245; neighbours 4 Nb at 2.72–2.86 Å, 4 Te at 2.76–2.83 Å
Ge ×2 at 0.6264 0.0000 0.0749; neighbours 4 Nb at 2.73–2.85 Å, 4 Te at 2.76–2.80 Å
Te ×4 at 0.0975 0.3175 0.6596; neighbours 3 Nb at 2.81–2.95 Å, 1 Ge at 2.81 Å
Te ×4 at 0.1063 0.0662 0.8230; neighbours 3 Nb at 2.76–2.84 Å
Te ×4 at 0.8029 0.3158 0.4942; neighbours 1 Ge at 2.75 Å, 3 Nb at 2.84–2.94 Å
Te ×4 at 0.8026 0.1844 0.4944; neighbours 1 Ge at 2.76 Å, 3 Nb at 2.83–2.94 Å
Te ×4 at 0.6417 0.3182 0.1813; neighbours 3 Nb at 2.74–2.83 Å
Te ×4 at 0.9384 0.1822 0.8414; neighbours 3 Nb at 2.81–2.95 Å, 1 Ge at 2.82 Å
Te ×4 at 0.9382 0.3176 0.8412; neighbours 3 Nb at 2.81–2.95 Å, 1 Ge at 2.81 Å
Te ×4 at 0.6532 0.0678 0.3395; neighbours 1 Ge at 2.81 Å, 3 Nb at 2.81–2.96 Å
Te ×4 at 0.7861 0.9302 0.6774; neighbours 3 Nb at 2.76–2.79 Å
Te ×4 at 0.9528 0.9382 0.9993; neighbours 3 Nb at 2.80–2.86 Å
Te ×4 at 0.3084 0.1842 0.0065; neighbours 1 Ge at 2.76 Å, 3 Nb at 2.84–2.94 Å
Te ×4 at 0.3087 0.3160 0.0062; neighbours 1 Ge at 2.76 Å, 3 Nb at 2.84–2.94 Å
Te ×4 at 0.4604 0.1818 0.3189; neighbours 3 Nb at 2.74–2.83 Å
Te ×4 at 0.4606 0.3184 0.3190; neighbours 3 Nb at 2.74–2.84 Å
Te ×4 at 0.5975 0.3178 0.6602; neighbours 3 Nb at 2.81–2.96 Å, 1 Ge at 2.81 Å
Te ×4 at 0.3059 0.0658 0.1558; neighbours 3 Nb at 2.75–2.86 Å
Te ×4 at 0.6088 0.0686 0.8192; neighbours 3 Nb at 2.73–2.84 Å
Te ×4 at 0.4487 0.9346 0.5079; neighbours 1 Ge at 2.77 Å, 3 Nb at 2.83–2.93 Å
Te ×4 at 0.1415 0.3181 0.1815; neighbours 3 Nb at 2.74–2.83 Å
Te ×4 at 0.1533 0.9338 0.3351; neighbours 3 Nb at 2.83–2.95 Å, 1 Ge at 2.83 Å
Te ×4 at 0.2881 0.9322 0.6811; neighbours 3 Nb at 2.75–2.84 Å
Te ×4 at 0.4435 0.9340 0.9954; neighbours 1 Ge at 2.76 Å, 3 Nb at 2.82–2.94 Å
Te ×4 at 0.8092 0.0683 0.1564; neighbours 3 Nb at 2.78–2.97 Å, 1 Ge at 2.80 Å
Te ×4 at 0.9476 0.9343 0.5063; neighbours 1 Ge at 2.76 Å, 3 Nb at 2.84–2.95 Å
Volume 2052.3 Å³ per formula unit, formation energy -42.91 eV per formula unit

---

Hf4NbGe4
Space group Pnma (No. 62), 36 atoms in the conventional cell
Cell: a = 6.885 Å, b = 13.379 Å, c = 7.000 Å
Hf ×8 at 0.8473 0.1250 0.1685; neighbours 6 Ge at 2.61–2.80 Å, 2 Nb at 3.03–3.09 Å, 8 Hf at 3.27–3.84 Å
Hf ×8 at 0.4882 0.9058 0.1770; neighbours 7 Ge at 2.76–3.04 Å, 9 Hf at 3.27–4.17 Å, 2 Nb at 3.28–3.37 Å
Nb ×4 at 0.1724 0.2500 0.0025; neighbours 6 Ge at 2.65–2.87 Å, 8 Hf at 3.03–3.37 Å
Ge ×8 at 0.1892 0.4597 0.0336; neighbours 7 Hf at 2.61–3.04 Å, 1 Nb at 2.82 Å, 1 Ge at 2.86 Å
Ge ×4 at 0.8126 0.2500 0.8502; neighbours 1 Ge at 2.58 Å, 2 Nb at 2.65–2.70 Å, 6 Hf at 2.77–2.94 Å
Ge ×4 at 0.9557 0.7500 0.6076; neighbours 1 Ge at 2.58 Å, 6 Hf at 2.66–2.89 Å, 2 Nb at 2.66–2.87 Å
Volume 161.2 Å³ per formula unit, formation energy -7.40 eV per formula unit

---

YNiBC
Space group P4/nmm (No. 129), 8 atoms in the conventional cell, origin choice 2
Cell: a = 3.570 Å, c = 7.547 Å
Y ×2 at 0.7500 0.7500 0.8338; neighbours 5 C at 2.43–2.53 Å, 4 B at 2.89 Å, 4 Ni at 3.09 Å, 8 Y at 3.56 Å
Ni ×2 at 0.7500 0.2500 0.5000; neighbours 4 B at 2.10 Å, 4 Ni at 2.52 Å, 4 Y at 3.09 Å
B ×2 at 0.2500 0.2500 0.6472; neighbours 1 C at 1.49 Å, 4 Ni at 2.10 Å, 4 Y at 2.89 Å
C ×2 at 0.7500 0.7500 0.1560; neighbours 1 B at 1.49 Å, 5 Y at 2.43–2.53 Å
Volume 48.1 Å³ per formula unit, formation energy -2.39 eV per formula unit
Same arrangement of atoms: LuNiBC

---

Tb2Mo2C3
Space group C2/m (No. 12), 14 atoms in the conventional cell
Cell: a = 11.714 Å, b = 3.322 Å, c = 5.698 Å, β = 112.34 °
Tb ×4 at 0.3910 0.0000 0.6786; neighbours 5 C at 2.45–2.53 Å, 7 Mo at 3.17–3.49 Å, 6 Tb at 3.32–3.82 Å
Mo ×4 at 0.1564 0.0000 0.8268; neighbours 4 C at 2.06–2.16 Å, 4 Mo at 2.86–3.32 Å, 7 Tb at 3.17–3.49 Å
C ×4 at 0.2486 0.0000 0.2341; neighbours 3 Mo at 2.10–2.16 Å, 3 Tb at 2.45–2.51 Å
C ×2 at 0.0000 0.0000 0.5000; neighbours 2 Mo at 2.06 Å, 4 Tb at 2.53 Å
Volume 102.5 Å³ per formula unit, formation energy -2.85 eV per formula unit


## Crystal structures (±1.2 kcal/mol per atom)

Sr2MgFeOsO6
Space group Immm (No. 71), 22 atoms in the conventional cell
Cell: a = 5.536 Å, b = 5.633 Å, c = 10.144 Å
Sr ×4 at 0.0000 0.5000 0.6727
Mg ×2 at 0.0000 0.5000 0.0000
Fe ×2 at 0.5000 0.5000 0.0000
Os ×2 at 0.5000 0.5000 0.5000
O ×8 at 0.7548 0.7570 0.5000
O ×4 at 0.5000 0.5000 0.6947
Volume 158.2 Å³ per formula unit, formation energy -499 kcal/mol

BaSn4O7
Space group P1 (No. 1), 24 atoms in the conventional cell
Cell: a = 6.596 Å, b = 6.872 Å, c = 11.489 Å, α = 83.93 °, β = 74.99 °, γ = 67.19 °
Ba ×1 at 0.9207 0.3203 0.4996
Ba ×1 at 0.6540 0.8305 0.0060
Sn ×1 at 0.7285 0.2991 0.8296
Sn ×1 at 0.4477 0.3048 0.2650
Sn ×1 at 0.5258 0.7337 0.3506
Sn ×1 at 0.3407 0.1742 0.7677
Sn ×1 at 0.3195 0.7404 0.7966
Sn ×1 at 0.0247 0.8022 0.2801
Sn ×1 at 0.5726 0.0150 0.5283
Sn ×1 at 0.0276 0.0324 0.0528
O ×1 at 0.7530 0.2031 0.9939
O ×1 at 0.3871 0.0652 0.4018
O ×1 at 0.6212 0.7145 0.5061
O ×1 at 0.2618 0.1289 0.9458
O ×1 at 0.0909 0.7734 0.9562
O ×1 at 0.8806 0.9872 0.4235
O ×1 at 0.7764 0.7730 0.2242
O ×1 at 0.0337 0.2710 0.7234
O ×1 at 0.4112 0.4358 0.7517
O ×1 at 0.3392 0.7991 0.2305
O ×1 at 0.1264 0.5109 0.3437
O ×1 at 0.6068 0.6045 0.8601
O ×1 at 0.5802 0.4278 0.3718
O ×1 at 0.6778 0.0531 0.7827
Volume 231.8 Å³ per formula unit, formation energy -499 kcal/mol

RhIn3
Space group P4_2/mnm (No. 136), 16 atoms in the conventional cell
Cell: a = 6.949 Å, c = 7.060 Å
In ×4 at 0.0000 0.5000 0.0000
In ×8 at 0.1510 0.1510 0.2540
Rh ×4 at 0.3464 0.3464 0.0000
Volume 85.2 Å³ per formula unit, formation energy -36 kcal/mol
Same arrangement of atoms: CoIn3

LiCr2S3O12
Space group P2_1/c (No. 14), 72 atoms in the conventional cell
Cell: a = 8.213 Å, b = 8.571 Å, c = 14.687 Å, β = 123.58 °
Li ×4 at 0.0994 0.7160 0.3108
Cr ×4 at 0.6426 0.9655 0.8865
Cr ×4 at 0.8455 0.5336 0.1062
S ×4 at 0.9746 0.2455 0.0110
S ×4 at 0.5602 0.1272 0.6625
S ×4 at 0.2596 0.3866 0.3647
O ×4 at 0.9962 0.6377 0.0496
O ×4 at 0.5380 0.6151 0.6062
O ×4 at 0.2378 0.8997 0.3091
O ×4 at 0.8389 0.8196 0.8971
O ×4 at 0.8478 0.1235 0.9350
O ×4 at 0.5514 0.2959 0.6811
O ×4 at 0.4202 0.0849 0.5505
O ×4 at 0.1452 0.5081 0.2851
O ×4 at 0.8792 0.3144 0.0626
O ×4 at 0.1685 0.2330 0.3181
O ×4 at 0.2553 0.4097 0.4623
O ×4 at 0.5285 0.0324 0.7346
Volume 215.3 Å³ per formula unit, formation energy -759 kcal/mol